## Reaction energies between solids at 0 K (computed, machine-learned potential)

2 Gd2O3 + As2O3 ⟶ Gd4As2O9   −7 ± 6 kcal/mol
La2O3 + 2 CoO ⟶ Co2La2O5   4 ± 3 kcal/mol
MoO3 + UO3 ⟶ UMoO6   −4 ± 3 kcal/mol
4 Ca3N2 + Ge3N4 ⟶ 3 Ca4GeN4   −149 ± 20 kcal/mol
ZrO2 + GeO2 ⟶ ZrGeO4   −4 ± 2 kcal/mol
La2O3 + CrO3 ⟶ La2CrO6   −50 ± 3 kcal/mol
4 CrO3 + Cs2O ⟶ Cs2Cr4O13   −142 ± 7 kcal/mol
3 Ga2S3 + Rb2S ⟶ 2 RbGa3S5   −58 ± 9 kcal/mol
3 K2O + MgO ⟶ K6MgO4   −4 ± 4 kcal/mol
SbCl5 + ICl3 ⟶ SbICl8   −3 ± 1.7 kcal/mol

2 P2O5 + MnO2 → MnP4O12
Formation energies (kcal/mol): P2O5 -363.7; MnO2 -126.7; MnP4O12 -871.3.
ΔE = 1×(-871.3) − 2×(-363.7) − 1×(-126.7) ≈ -17 ± 7 kcal/mol

CrF3 + ZnF2 → ZnCrF5
Formation energies (kcal/mol): CrF3 -274; ZnF2 -185; ZnCrF5 -452.
ΔE = 1×(-452) − 1×(-274) − 1×(-185) = 7 ± 1.2 kcal/mol

Ta2O5 + 3 Lu2O3 → 2 Lu3TaO7
Formation energies (kcal/mol): Ta2O5 -495.3; Lu2O3 -458.3; Lu3TaO7 -950.2.
ΔE = 2×(-950.2) − 1×(-495.3) − 3×(-458.3) ≈ -30 ± 8 kcal/mol

BiCl3 + AlCl3 → AlBiCl6
Formation energies (kcal/mol): BiCl3 -92.80; AlCl3 -169.86; AlBiCl6 -262.24.
ΔE = 1×(-262.24) − 1×(-92.80) − 1×(-169.86) ≈ 0 ± 1.3 kcal/mol

3 SiO2 + Na2O → Na2Si3O7
Formation energies (kcal/mol): SiO2 -220.3; Na2O -98.9; Na2Si3O7 -810.5.
ΔE = 1×(-810.5) − 3×(-220.3) − 1×(-98.9) ≈ -51 ± 5 kcal/mol

Ga2O3 + 3 La2O3 → 2 La3GaO6
Formation energies (kcal/mol): Ga2O3 -262.6; La2O3 -428.3; La3GaO6 -787.8.
ΔE = 2×(-787.8) − 1×(-262.6) − 3×(-428.3) ≈ -28 ± 8 kcal/mol

SbCl5 + SeCl4 → SbSeCl9
Formation energies (kcal/mol): SbCl5 -112; SeCl4 -46; SbSeCl9 -165.
ΔE = 1×(-165) − 1×(-112) − 1×(-46) = -7 ± 8 kcal/mol

2 PbBr2 + KBr → KPb2Br5
Formation energies (kcal/mol): PbBr2 -63.3; KBr -92.5; KPb2Br5 -221.7.
ΔE = 1×(-221.7) − 2×(-63.3) − 1×(-92.5) ≈ -3 ± 1.3 kcal/mol

4 TiO2 + Bi2O3 → Bi2Ti4O11
Formation energies (kcal/mol): TiO2 -226.75; Bi2O3 -136.60; Bi2Ti4O11 -1055.23.
ΔE = 1×(-1055.23) − 4×(-226.75) − 1×(-136.60) ≈ -12 ± 7 kcal/mol

Na2Se + 3 Ga2Se3 → 2 NaGa3Se5
Formation energies (kcal/mol): Na2Se -87.74; Ga2Se3 -85.59; NaGa3Se5 -186.96.
ΔE = 2×(-186.96) − 1×(-87.74) − 3×(-85.59) ≈ -29 ± 12 kcal/mol